## Crystal structures (computed, ±0.7 kcal/mol per atom)

Li2Mo4O13
Space group P1 (No. 1), 57 atoms in the conventional cell
Cell: a = 8.291 Å, b = 8.507 Å, c = 10.615 Å, α = 82.50 °, β = 82.62 °, γ = 85.08 °
Li ×1 at 0.7066 0.2163 0.6342
Li ×1 at 0.2762 0.7858 0.3963
Li ×1 at 0.7047 0.5143 0.0010
Li ×1 at 0.2951 0.4709 0.0121
Li ×1 at 0.9242 0.7581 0.3869
Li ×1 at 0.0876 0.2473 0.6203
Mo ×1 at 0.0276 0.1820 0.9668
Mo ×1 at 0.9636 0.8135 0.0362
Mo ×1 at 0.6390 0.1789 0.9826
Mo ×1 at 0.3616 0.8138 0.9757
Mo ×1 at 0.7629 0.5657 0.6386
Mo ×1 at 0.2398 0.4314 0.3658
Mo ×1 at 0.3722 0.5395 0.6353
Mo ×1 at 0.6309 0.4651 0.3668
Mo ×1 at 0.5839 0.0916 0.3590
Mo ×1 at 0.4231 0.9152 0.6212
Mo ×1 at 0.9617 0.1124 0.3647
Mo ×1 at 0.0331 0.8985 0.6315
O ×1 at 0.9936 0.1446 0.2033
O ×1 at 0.0063 0.8488 0.7945
O ×1 at 0.9483 0.7856 0.1984
O ×1 at 0.0398 0.2114 0.8047
O ×1 at 0.8990 0.0660 0.5973
O ×1 at 0.0836 0.9290 0.4233
O ×1 at 0.4839 0.9967 0.0051
O ×1 at 0.4946 0.3308 0.0060
O ×1 at 0.5006 0.6563 0.9923
O ×1 at 0.4248 0.5752 0.3989
O ×1 at 0.5791 0.4268 0.5991
O ×1 at 0.4602 0.2853 0.3905
O ×1 at 0.5468 0.7100 0.6143
O ×1 at 0.4395 0.9461 0.4167
O ×1 at 0.5572 0.0626 0.5922
O ×1 at 0.3361 0.5094 0.7963
O ×1 at 0.6646 0.4920 0.2054
O ×1 at 0.3916 0.8794 0.8052
O ×1 at 0.5995 0.1139 0.1950
O ×1 at 0.2790 0.4409 0.2041
O ×1 at 0.7265 0.5496 0.8005
O ×1 at 0.4092 0.9095 0.1240
O ×1 at 0.6563 0.1707 0.8217
O ×1 at 0.2114 0.0289 0.6247
O ×1 at 0.7745 0.9703 0.3835
O ×1 at 0.2526 0.7436 0.5955
O ×1 at 0.7491 0.2539 0.3991
O ×1 at 0.2467 0.4100 0.5821
O ×1 at 0.7607 0.5905 0.4172
O ×1 at 0.1439 0.9827 0.9936
O ×1 at 0.8391 0.0061 0.0057
O ×1 at 0.1834 0.6929 0.0058
O ×1 at 0.8133 0.2971 0.0040
O ×1 at 0.1509 0.3158 0.0022
O ×1 at 0.8507 0.6725 0.9982
O ×1 at 0.1129 0.6004 0.3860
O ×1 at 0.8892 0.3985 0.6134
O ×1 at 0.1080 0.2640 0.4113
O ×1 at 0.8998 0.7321 0.5941
Volume 244.8 Å³ per formula unit, formation energy -875 kcal/mol

LiMo2O4
Space group R3m (No. 160), 42 atoms in the conventional cell
Cell: a = 5.978 Å, c = 14.049 Å
Li ×3 at 0.0000 0.0000 0.8737
Li ×3 at 0.0000 0.0000 0.1187
Mo ×3 at 0.0000 0.0000 0.5178
Mo ×9 at 0.3092 0.1546 0.6612
O ×9 at 0.8512 0.7024 0.4144
O ×3 at 0.0000 0.0000 0.2595
O ×9 at 0.1756 0.3513 0.5851
O ×3 at 0.0000 0.0000 0.7478
Volume 72.5 Å³ per formula unit, formation energy -329 kcal/mol
Same arrangement of atoms: AlW2O4

Li4Mo3O8
Space group R-3m (No. 166), 90 atoms in the conventional cell
Cell: a = 5.706 Å, c = 31.710 Å
Li ×6 at 0.0000 0.0000 0.7541
Li ×6 at 0.0000 0.0000 0.8258
Li ×6 at 0.3333 0.6667 0.9820
Li ×3 at 0.3333 0.6667 0.6667
Li ×3 at 0.6667 0.3333 0.8333
Mo ×18 at 0.8155 0.6310 0.9164
O ×18 at 0.1692 0.3384 0.7174
O ×18 at 0.9938 0.4969 0.8771
O ×6 at 0.3333 0.6667 0.7827
O ×6 at 0.6667 0.3333 0.7057
Volume 149.0 Å³ per formula unit, formation energy -760 kcal/mol